# Lowest-energy products of mixtures of solids, 0 K (calculated, machine-learned potential)

4 PtTe + W ⟶ 2 PtTe2 + WPt2   -91 ± 30 kJ/mol
IrI3 + Al ⟶ Ir + AlI3   -234 ± 10 kJ/mol
AuBr3 + TaBr5: no products of lower energy found


SbCl3 + ErCl3: no products of lower energy found
K2Te + SrTe: no products of lower energy found


4 IrI3 + 3 Th -> 4 Ir + 3 ThI4
Formation energies (eV): IrI3 -0.718; Th 0.000; Ir 0.000; ThI4 -6.943.
ΔE = 4×(0.000) + 3×(-6.943) − 4×(-0.718) − 3×(0.000) ≈ -17.96 ± 0.4 eV

3 UCl6 + 6 Sm -> U + 6 SmCl2 + 2 UCl3
Formation energies (eV): UCl6 -11.32; Sm 0.00; U 0.00; SmCl2 -8.31; UCl3 -9.16.
ΔE = 1×(0.00) + 6×(-8.31) + 2×(-9.16) − 3×(-11.32) − 6×(0.00) = -34.22 ± 0.5 eV

7 GeS2 + 14 Co -> CoGe + Co9S8 + 2 Co2Ge3S3
Formation energies (eV): GeS2 -1.322; Co 0.000; CoGe -0.439; Co9S8 -8.859; Co2Ge3S3 -3.917.
ΔE = 1×(-0.439) + 1×(-8.859) + 2×(-3.917) − 7×(-1.322) − 14×(0.000) ≈ -7.88 ± 1.2 eV